Crystal structures (computed, machine-learned potential, ±0.05 eV/atom)

### Sr2VW
Space group Fm-3m (No. 225), 16 atoms in the conventional cell
Cell: a = 7.721 Å
Sr ×8 at 0.2500 0.7500 0.7500; neighbours 4 W at 3.34 Å, 4 V at 3.34 Å, 6 Sr at 3.86 Å
V ×4 at 0.0000 0.5000 0.5000; neighbours 8 Sr at 3.34 Å, 6 W at 3.86 Å
W ×4 at 0.0000 0.0000 0.5000; neighbours 8 Sr at 3.34 Å, 6 V at 3.86 Å
Volume 115.1 Å³ per formula unit, formation energy 1.535 eV/atom

### Sr3W
Space group Fm-3m (No. 225), 16 atoms in the conventional cell
Cell: a = 8.316 Å
Sr ×8 at 0.2500 0.2500 0.7500; neighbours 10 Sr at 3.60–4.16 Å, 4 W at 3.60 Å
Sr ×4 at 0.0000 0.0000 0.5000; neighbours 8 Sr at 3.60 Å, 6 W at 4.16 Å
W ×4 at 0.5000 0.0000 0.5000; neighbours 14 Sr at 3.60–4.16 Å
Volume 143.8 Å³ per formula unit, formation energy 1.158 eV/atom

### SrY
Space group P-6m2 (No. 187), 2 atoms in the conventional cell
Cell: a = 3.814 Å, c = 6.393 Å
Sr ×1 at 0.3333 0.6667 0.5000; neighbours 6 Sr at 3.81 Å, 6 Y at 3.88 Å
Y ×1 at 0.0000 0.0000 0.0000; neighbours 6 Y at 3.81 Å, 6 Sr at 3.88 Å
Volume 80.5 Å³ per formula unit, formation energy 0.253 eV/atom

### Sr3Yb
Space group Fm-3m (No. 225), 16 atoms in the conventional cell
Cell: a = 9.314 Å
Sr ×8 at 0.7500 0.2500 0.2500; neighbours 4 Yb at 4.03 Å, 10 Sr at 4.03–4.66 Å
Sr ×4 at 0.0000 0.5000 0.5000; neighbours 8 Sr at 4.03 Å, 6 Yb at 4.66 Å
Yb ×4 at 0.0000 0.0000 0.5000; neighbours 14 Sr at 4.03–4.66 Å
Volume 202.0 Å³ per formula unit, formation energy 0.033 eV/atom

### SrYb
Space group P-6m2 (No. 187), 2 atoms in the conventional cell
Cell: a = 4.107 Å, c = 6.621 Å
Sr ×1 at 0.0000 0.0000 0.0000; neighbours 6 Yb at 4.07 Å, 6 Sr at 4.11 Å
Yb ×1 at 0.6667 0.3333 0.5000; neighbours 6 Sr at 4.07 Å, 6 Yb at 4.11 Å
Volume 96.7 Å³ per formula unit, formation energy 0.039 eV/atom

### Sr3Yb
Space group P6_3/mmc (No. 194), 8 atoms in the conventional cell
Cell: a = 8.358 Å, c = 6.828 Å
Sr ×6 at 0.3368 0.1684 0.7500; neighbours 8 Sr at 4.14–4.22 Å, 4 Yb at 4.17 Å
Yb ×2 at 0.6667 0.3333 0.2500; neighbours 12 Sr at 4.17 Å
Volume 206.6 Å³ per formula unit, formation energy 0.023 eV/atom


Crystal structures (±1.2 kcal/mol per atom)

### SrZn2
Space group Imma (No. 74), 12 atoms in the conventional cell
Cell: a = 4.748 Å, b = 7.754 Å, c = 7.790 Å
Sr ×4 at 0.0000 0.7500 0.0509
Zn ×8 at 0.0000 0.5646 0.6647
Volume 71.7 Å³ per formula unit, formation energy -15 kcal/mol

### Sr4Zn51
Space group R-3 (No. 148), 165 atoms in the conventional cell
Cell: a = 8.609 Å, c = 42.145 Å
Sr ×6 at 0.0000 0.0000 0.8747
Sr ×6 at 0.6667 0.3333 0.7087
Zn ×18 at 0.9599 0.6785 0.7604
Zn ×18 at 0.2946 0.3466 0.9259
Zn ×18 at 0.5362 0.8255 0.8656
Zn ×18 at 0.1992 0.1597 0.7006
Zn ×18 at 0.9755 0.3735 0.8434
Zn ×18 at 0.6541 0.7070 0.6766
Zn ×18 at 0.5093 0.1405 0.7852
Zn ×18 at 0.8408 0.7995 0.9499
Zn ×3 at 0.0000 0.0000 0.0000
Zn ×6 at 0.0000 0.0000 0.7511
Volume 901.8 Å³ per formula unit, formation energy -215 kcal/mol